## Relaxed crystal structures (computed, ±0.03 eV/atom)

Li3Fe8B8O24
Space group P1 (No. 1), 43 atoms in the conventional cell
Cell: a = 5.114 Å, b = 8.987 Å, c = 11.153 Å, α = 66.44 °, β = 76.94 °, γ = 89.63 °
Li ×1 at 0.9702 0.9832 0.3728; neighbours 5 O at 1.91–2.38 Å
Li ×1 at 0.0193 0.0016 0.6516; neighbours 4 O at 1.91–2.04 Å
Li ×1 at 0.2859 0.2761 0.0949; neighbours 4 O at 1.92–2.04 Å
Fe ×1 at 0.9752 0.6429 0.3738; neighbours 5 O at 1.84–2.08 Å
Fe ×1 at 0.7296 0.0636 0.8860; neighbours 5 O at 1.87–2.15 Å
Fe ×1 at 0.5354 0.8385 0.6284; neighbours 5 O at 1.93–2.16 Å
Fe ×1 at 0.7661 0.4408 0.1346; neighbours 5 O at 1.82–2.11 Å
Fe ×1 at 0.2403 0.5659 0.8695; neighbours 5 O at 1.87–2.20 Å
Fe ×1 at 0.4607 0.1564 0.3857; neighbours 5 O at 1.93–2.22 Å
Fe ×1 at 0.0214 0.3537 0.6316; neighbours 5 O at 1.84–2.02 Å
Fe ×1 at 0.2515 0.9282 0.1296; neighbours 5 O at 1.99–2.16 Å
B ×1 at 0.9582 0.3064 0.3871; neighbours 3 O at 1.35–1.39 Å
B ×1 at 0.7297 0.3915 0.8843; neighbours 3 O at 1.35–1.38 Å
B ×1 at 0.5123 0.1791 0.6369; neighbours 3 O at 1.34–1.41 Å
B ×1 at 0.7629 0.1141 0.1321; neighbours 3 O at 1.36–1.40 Å
B ×1 at 0.4803 0.8165 0.3748; neighbours 3 O at 1.34–1.41 Å
B ×1 at 0.2363 0.8954 0.8734; neighbours 3 O at 1.36–1.38 Å
B ×1 at 0.0374 0.6880 0.6212; neighbours 3 O at 1.36–1.39 Å
B ×1 at 0.2742 0.5973 0.1302; neighbours 3 O at 1.34–1.40 Å
O ×1 at 0.9884 0.9291 0.8505; neighbours 1 B at 1.36 Å, 1 Fe at 1.87 Å, 1 Li at 2.01 Å
O ×1 at 0.8684 0.2911 0.8302; neighbours 1 B at 1.38 Å, 2 Fe at 1.97–2.01 Å
O ×1 at 0.8683 0.4819 0.9291; neighbours 1 B at 1.38 Å, 2 Fe at 1.92–2.11 Å
O ×1 at 0.9197 0.8277 0.6081; neighbours 1 B at 1.36 Å, 2 Li at 1.91–2.38 Å, 1 Fe at 1.93 Å
O ×1 at 0.9425 0.5786 0.5783; neighbours 1 B at 1.39 Å, 2 Fe at 1.93–2.08 Å
O ×1 at 0.7617 0.1620 0.6727; neighbours 1 B at 1.41 Å, 1 Li at 1.99 Å, 2 Fe at 2.02–2.15 Å
O ×1 at 0.7406 0.3418 0.3306; neighbours 1 B at 1.37 Å, 2 Fe at 1.98–2.00 Å
O ×1 at 0.4596 0.3934 0.9006; neighbours 1 B at 1.35 Å, 1 Fe at 1.87 Å, 1 Li at 1.98 Å
O ×1 at 0.3705 0.7779 0.8406; neighbours 1 B at 1.38 Å, 2 Fe at 1.90–2.16 Å
O ×1 at 0.5708 0.9293 0.4155; neighbours 1 B at 1.38 Å, 1 Li at 2.01 Å, 2 Fe at 2.03–2.14 Å
O ×1 at 0.6300 0.6960 0.3663; neighbours 1 B at 1.34 Å, 1 Fe at 1.84 Å
O ×1 at 0.3624 0.9820 0.9256; neighbours 1 B at 1.38 Å, 2 Fe at 1.91–2.07 Å
O ×1 at 0.6502 0.0247 0.0775; neighbours 1 B at 1.38 Å, 2 Fe at 1.97–2.08 Å
O ×1 at 0.3664 0.3021 0.6425; neighbours 1 B at 1.34 Å, 1 Fe at 1.84 Å
O ×1 at 0.4238 0.0664 0.5961; neighbours 1 B at 1.38 Å, 2 Fe at 2.03–2.12 Å, 1 Li at 2.04 Å
O ×1 at 0.6036 0.2257 0.1656; neighbours 1 B at 1.40 Å, 1 Li at 1.94 Å, 2 Fe at 1.98–2.22 Å
O ×1 at 0.5396 0.5999 0.1223; neighbours 1 B at 1.34 Å, 1 Fe at 1.82 Å
O ×1 at 0.2584 0.6520 0.6759; neighbours 1 B at 1.38 Å, 2 Fe at 1.96–2.02 Å
O ×1 at 0.2275 0.8297 0.3434; neighbours 1 B at 1.41 Å, 1 Li at 1.97 Å, 2 Fe at 1.99–2.16 Å
O ×1 at 0.0460 0.4141 0.4338; neighbours 1 B at 1.39 Å, 2 Fe at 1.95–2.02 Å
O ×1 at 0.0795 0.1687 0.3983; neighbours 1 B at 1.35 Å, 1 Li at 1.91 Å, 1 Fe at 1.93 Å
O ×1 at 0.1524 0.4928 0.0888; neighbours 1 B at 1.40 Å, 2 Fe at 1.94–2.20 Å, 1 Li at 2.04 Å
O ×1 at 0.1166 0.6950 0.1789; neighbours 1 B at 1.38 Å, 2 Fe at 1.99–2.02 Å
O ×1 at 0.0166 0.0979 0.1517; neighbours 1 B at 1.36 Å, 2 Li at 1.92–2.22 Å, 1 Fe at 1.99 Å
Volume 455.7 Å³ per formula unit, formation energy -2.163 eV/atom

Li3Fe8B8O24
Space group P1 (No. 1), 43 atoms in the conventional cell
Cell: a = 5.149 Å, b = 8.905 Å, c = 11.124 Å, α = 113.37 °, β = 103.29 °, γ = 90.23 °
Li ×1 at 0.7233 0.3806 0.1138; neighbours 5 O at 1.95–2.36 Å
Li ×1 at 0.5186 0.8485 0.3478; neighbours 4 O at 1.86–2.06 Å
Li ×1 at 0.2274 0.5892 0.8358; neighbours 4 O at 1.93–2.02 Å
Fe ×1 at 0.9744 0.9808 0.6225; neighbours 5 O at 1.85–2.07 Å
Fe ×1 at 0.7422 0.0484 0.1222; neighbours 5 O at 1.90–2.03 Å
Fe ×1 at 0.5076 0.5197 0.3693; neighbours 5 O at 1.87–2.04 Å
Fe ×1 at 0.7484 0.4138 0.8675; neighbours 5 O at 1.91–2.16 Å
Fe ×1 at 0.2341 0.5680 0.1155; neighbours 5 O at 1.89–2.26 Å
Fe ×1 at 0.4836 0.4669 0.6204; neighbours 5 O at 1.87–2.07 Å
Fe ×1 at 0.0364 0.0299 0.3679; neighbours 5 O at 1.89–2.12 Å
Fe ×1 at 0.2606 0.9457 0.8721; neighbours 5 O at 1.91–2.05 Å
B ×1 at 0.9801 0.3097 0.6250; neighbours 3 O at 1.36–1.38 Å
B ×1 at 0.7438 0.7266 0.1286; neighbours 3 O at 1.35–1.39 Å
B ×1 at 0.5347 0.1832 0.3712; neighbours 3 O at 1.34–1.39 Å
B ×1 at 0.7620 0.7639 0.8700; neighbours 3 O at 1.36–1.39 Å
B ×1 at 0.4702 0.8094 0.6189; neighbours 3 O at 1.34–1.39 Å
B ×1 at 0.2291 0.2271 0.1212; neighbours 3 O at 1.35–1.39 Å
B ×1 at 0.0093 0.6898 0.3687; neighbours 3 O at 1.35–1.39 Å
B ×1 at 0.2706 0.2708 0.8766; neighbours 3 O at 1.34–1.41 Å
O ×1 at 0.9683 0.2170 0.1223; neighbours 1 B at 1.35 Å, 1 Fe at 1.90 Å, 1 Li at 1.95 Å
O ×1 at 0.9044 0.8702 0.1598; neighbours 1 B at 1.39 Å, 2 Fe at 1.94–2.12 Å
O ×1 at 0.8420 0.5757 0.0805; neighbours 1 B at 1.38 Å, 2 Fe at 1.97–2.16 Å, 1 Li at 2.03 Å
O ×1 at 0.8468 0.5568 0.3463; neighbours 1 B at 1.35 Å, 1 Fe at 1.87 Å, 1 Li at 2.36 Å
O ×1 at 0.9251 0.8461 0.4166; neighbours 1 B at 1.39 Å, 2 Fe at 2.03–2.07 Å, 1 Li at 2.06 Å
O ×1 at 0.7567 0.1630 0.3188; neighbours 1 B at 1.38 Å, 2 Fe at 1.99 Å
O ×1 at 0.7387 0.3283 0.6602; neighbours 1 B at 1.38 Å, 2 Fe at 1.90–2.11 Å
O ×1 at 0.4968 0.7399 0.1512; neighbours 1 B at 1.35 Å, 1 Fe at 1.89 Å, 1 Li at 1.98 Å
O ×1 at 0.3772 0.3791 0.1687; neighbours 1 B at 1.39 Å, 1 Li at 2.01 Å, 2 Fe at 2.02–2.08 Å
O ×1 at 0.5334 0.6475 0.5704; neighbours 1 B at 1.39 Å, 2 Fe at 1.93–2.04 Å
O ×1 at 0.6213 0.9285 0.6138; neighbours 1 B at 1.34 Å, 1 Fe at 1.85 Å
O ×1 at 0.3591 0.0884 0.0704; neighbours 1 B at 1.39 Å, 2 Fe at 2.00 Å
O ×1 at 0.6335 0.9033 0.9205; neighbours 1 B at 1.39 Å, 2 Fe at 1.95–2.03 Å
O ×1 at 0.4052 0.0557 0.3762; neighbours 1 B at 1.34 Å, 1 Li at 1.86 Å, 1 Fe at 1.89 Å
O ×1 at 0.4494 0.3397 0.4194; neighbours 1 B at 1.39 Å, 2 Fe at 1.94–2.03 Å
O ×1 at 0.6112 0.6136 0.8252; neighbours 1 B at 1.39 Å, 1 Li at 2.02 Å, 2 Fe at 2.07–2.10 Å
O ×1 at 0.5383 0.2676 0.9039; neighbours 1 B at 1.34 Å, 1 Fe at 1.91 Å, 1 Li at 2.12 Å
O ×1 at 0.2592 0.6753 0.3398; neighbours 1 B at 1.39 Å, 2 Fe at 1.96–2.26 Å, 1 Li at 2.00 Å
O ×1 at 0.2434 0.8432 0.6697; neighbours 1 B at 1.39 Å, 2 Fe at 1.97–2.05 Å
O ×1 at 0.0564 0.1540 0.5725; neighbours 1 B at 1.37 Å, 2 Fe at 1.91–2.08 Å
O ×1 at 0.1403 0.4427 0.6441; neighbours 1 B at 1.36 Å, 1 Fe at 1.87 Å, 1 Li at 1.95 Å
O ×1 at 0.1561 0.4178 0.9031; neighbours 1 B at 1.39 Å, 1 Li at 2.01 Å, 2 Fe at 2.04–2.14 Å
O ×1 at 0.1022 0.1230 0.8261; neighbours 1 B at 1.41 Å, 2 Fe at 1.97–2.05 Å
O ×1 at 0.0223 0.7753 0.8645; neighbours 1 B at 1.36 Å, 1 Fe at 1.91 Å, 1 Li at 1.93 Å
Volume 453.0 Å³ per formula unit, formation energy -2.163 eV/atom

Li2FeBO4
Space group P2_1/c (No. 14), 32 atoms in the conventional cell
Cell: a = 6.092 Å, b = 5.440 Å, c = 9.878 Å, β = 90.04 °
Li ×4 at 0.9730 0.3432 0.8245; neighbours 4 O at 1.91–2.23 Å
Li ×4 at 0.7367 0.1590 0.5848; neighbours 4 O at 1.84–2.02 Å
Fe ×4 at 0.7386 0.8343 0.9124; neighbours 4 O at 1.77–1.95 Å
B ×4 at 0.5003 0.2443 0.8370; neighbours 3 O at 1.36–1.40 Å
O ×4 at 0.9830 0.7010 0.8498; neighbours 1 Fe at 1.77 Å, 3 Li at 1.84–1.96 Å
O ×4 at 0.6942 0.1893 0.9068; neighbours 1 B at 1.40 Å, 1 Fe at 1.95 Å, 2 Li at 1.96–2.06 Å
O ×4 at 0.6899 0.7922 0.5912; neighbours 1 B at 1.38 Å, 1 Fe at 1.92 Å, 2 Li at 2.02–2.23 Å
O ×4 at 0.5039 0.2527 0.6990; neighbours 1 B at 1.36 Å, 1 Li at 1.88 Å, 1 Fe at 1.89 Å
Volume 81.8 Å³ per formula unit, formation energy -2.237 eV/atom

LiFe4B4O12
Space group C2 (No. 5), 84 atoms in the conventional cell
Cell: a = 20.417 Å, b = 8.910 Å, c = 5.177 Å, β = 104.09 °
Li ×4 at 0.7022 0.3940 0.3439; neighbours 4 O at 1.91–2.11 Å
Fe ×4 at 0.0618 0.5318 0.8967; neighbours 5 O at 1.83–2.03 Å
Fe ×4 at 0.6892 0.1987 0.8423; neighbours 5 O at 1.87–2.03 Å
Fe ×4 at 0.8165 0.2295 0.6534; neighbours 5 O at 1.92–2.21 Å
Fe ×4 at 0.9377 0.0345 0.6013; neighbours 5 O at 1.84–2.08 Å
B ×4 at 0.8105 0.5582 0.6427; neighbours 3 O at 1.34–1.39 Å
B ×4 at 0.0631 0.6989 0.3927; neighbours 3 O at 1.34–1.39 Å
B ×4 at 0.8119 0.0328 0.1496; neighbours 3 O at 1.36–1.39 Å
B ×4 at 0.0617 0.2003 0.8925; neighbours 3 O at 1.34–1.39 Å
O ×4 at 0.0900 0.6716 0.6615; neighbours 1 B at 1.39 Å, 2 Fe at 1.92–2.03 Å
O ×4 at 0.9623 0.5758 0.7644; neighbours 1 B at 1.39 Å, 2 Fe at 1.97–2.02 Å
O ×4 at 0.6875 0.3953 0.9645; neighbours 1 B at 1.36 Å, 1 Fe at 1.87 Å, 1 Li at 1.91 Å
O ×4 at 0.7983 0.4283 0.5096; neighbours 1 B at 1.34 Å, 1 Fe at 1.92 Å, 1 Li at 1.96 Å
O ×4 at 0.8398 0.5639 0.9134; neighbours 1 B at 1.38 Å, 2 Fe at 1.94–2.03 Å
O ×4 at 0.0622 0.3369 0.7842; neighbours 1 B at 1.34 Å, 1 Fe at 1.83 Å
O ×4 at 0.7867 0.1528 0.9858; neighbours 1 B at 1.38 Å, 2 Fe at 1.99–2.08 Å
O ×4 at 0.7074 0.1938 0.4893; neighbours 1 B at 1.39 Å, 1 Li at 1.93 Å, 2 Fe at 1.95–2.21 Å
O ×4 at 0.9153 0.1801 0.8359; neighbours 1 B at 1.38 Å, 2 Fe at 1.91–2.06 Å
O ×4 at 0.8352 0.0513 0.4230; neighbours 1 B at 1.39 Å, 2 Fe at 2.08 Å, 1 Li at 2.11 Å
O ×4 at 0.0394 0.0743 0.7362; neighbours 1 B at 1.39 Å, 2 Fe at 1.95–2.06 Å
O ×4 at 0.9364 0.8375 0.7084; neighbours 1 B at 1.34 Å, 1 Fe at 1.84 Å
Volume 228.4 Å³ per formula unit, formation energy -2.144 eV/atom